Crystal structures (calculated, ±0.05 eV/atom)

### SrCaDyBiO6
Space group F-43m (No. 216), 40 atoms in the conventional cell
Cell: a = 8.427 Å
Sr ×4; neighbours 12 O at 2.98 Å
Ca ×4; neighbours 12 O at 2.98 Å
Dy ×4; neighbours 6 O at 2.17 Å
Bi ×4; neighbours 6 O at 2.04 Å
O ×24; neighbours 1 Bi at 2.04 Å, 1 Dy at 2.17 Å, 2 Sr at 2.98 Å, 2 Ca at 2.98 Å
Volume 149.6 Å³ per formula unit, formation energy -2.536 eV/atom

### Li3As
Space group P-3c1 (No. 165), 24 atoms in the conventional cell
Cell: a = 7.486 Å, c = 7.496 Å
Li ×2; neighbours 6 Li at 2.64 Å, 6 As at 3.05 Å
Li ×4; neighbours 3 As at 2.54 Å, 6 Li at 2.75 Å
Li ×12; neighbours 7 Li at 2.42–2.88 Å, 4 As at 2.54–2.80 Å
As ×6; neighbours 12 Li at 2.54–3.05 Å
Volume 60.6 Å³ per formula unit, formation energy -0.770 eV/atom

### C11H17NSi
Space group P-1 (No. 2), 60 atoms in the conventional cell
Cell: a = 7.275 Å, b = 8.161 Å, c = 9.899 Å, α = 103.97 °, β = 93.85 °, γ = 111.12 °
Si ×2; neighbours 2 N at 1.74 Å, 2 C at 1.86 Å, 1 Si at 2.53 Å
H ×2; neighbours 1 C at 1.09 Å
H ×2; neighbours 1 C at 1.09 Å
H ×2; neighbours 1 C at 1.09 Å
H ×2; neighbours 1 C at 1.08 Å
H ×2; neighbours 1 C at 1.09 Å
H ×2; neighbours 1 C at 1.09 Å
H ×2; neighbours 1 C at 1.09 Å
H ×2; neighbours 1 C at 1.09 Å
H ×2; neighbours 1 C at 1.09 Å
H ×2; neighbours 1 C at 1.09 Å
H ×2; neighbours 1 C at 1.09 Å
H ×2; neighbours 1 C at 1.09 Å
H ×2; neighbours 1 C at 1.09 Å
H ×2; neighbours 1 C at 1.09 Å
H ×2; neighbours 1 C at 1.09 Å
H ×2; neighbours 1 C at 1.08 Å
H ×2; neighbours 1 C at 1.09 Å
C ×2; neighbours 3 H at 1.09 Å, 1 C at 1.50 Å
C ×2; neighbours 3 C at 1.40–1.50 Å
C ×2; neighbours 1 H at 1.08 Å, 2 C at 1.39 Å
C ×2; neighbours 3 H at 1.09 Å, 1 Si at 1.86 Å
C ×2; neighbours 3 H at 1.09 Å, 1 C at 1.50 Å
C ×2; neighbours 3 C at 1.39–1.50 Å
C ×2; neighbours 3 H at 1.09 Å, 1 C at 1.50 Å
C ×2; neighbours 2 C at 1.40 Å, 1 N at 1.42 Å
C ×2; neighbours 3 C at 1.39–1.50 Å
C ×2; neighbours 3 H at 1.09 Å, 1 Si at 1.86 Å
C ×2; neighbours 1 H at 1.08 Å, 2 C at 1.39 Å
N ×2; neighbours 1 C at 1.42 Å, 2 Si at 1.74 Å
Volume 262.1 Å³ per formula unit, formation energy -0.154 eV/atom

### Rb2MoAs2O9
Space group P-1 (No. 2), 28 atoms in the conventional cell
Cell: a = 7.382 Å, b = 7.427 Å, c = 9.113 Å, α = 69.78 °, β = 76.75 °, γ = 85.72 °
Rb ×2; neighbours 9 O at 2.88–3.69 Å
Rb ×2; neighbours 10 O at 2.74–3.55 Å
Mo ×2; neighbours 6 O at 1.71–2.16 Å
As ×2; neighbours 4 O at 1.63–1.76 Å
As ×2; neighbours 4 O at 1.64–1.75 Å
O ×2; neighbours 1 Mo at 1.72 Å, 3 Rb at 3.02–3.27 Å
O ×2; neighbours 1 As at 1.70 Å, 1 Mo at 2.00 Å, 1 Rb at 3.01 Å
O ×2; neighbours 1 Mo at 1.71 Å, 2 Rb at 2.92 Å
O ×2; neighbours 1 As at 1.68 Å, 1 Mo at 2.16 Å, 2 Rb at 3.13–3.26 Å
O ×2; neighbours 1 As at 1.66 Å, 1 Mo at 2.15 Å, 2 Rb at 2.88–3.55 Å
O ×2; neighbours 2 As at 1.75 Å, 1 Rb at 3.22 Å
O ×2; neighbours 1 As at 1.63 Å, 3 Rb at 2.74–3.69 Å
O ×2; neighbours 1 As at 1.64 Å, 3 Rb at 2.84–3.16 Å
O ×2; neighbours 1 As at 1.70 Å, 1 Mo at 2.00 Å, 2 Rb at 2.78–3.50 Å
Volume 228.2 Å³ per formula unit, formation energy -1.874 eV/atom

### YbCe3
Space group P6_3/mmc (No. 194), 8 atoms in the conventional cell
Cell: a = 7.337 Å, c = 5.889 Å
Yb ×2; neighbours 12 Ce at 3.63–3.67 Å
Ce ×6; neighbours 8 Ce at 3.62–3.68 Å, 4 Yb at 3.63–3.67 Å
Volume 137.3 Å³ per formula unit, formation energy 0.069 eV/atom

### KLiYF5
Space group P2_1/c (No. 14), 64 atoms in the conventional cell
Cell: a = 6.355 Å, b = 23.597 Å, c = 6.283 Å, β = 113.36 °
K ×4; neighbours 9 F at 2.59–3.03 Å
K ×4; neighbours 9 F at 2.64–2.98 Å
Li ×4; neighbours 4 F at 1.82–1.98 Å
Li ×4; neighbours 4 F at 1.80–1.94 Å
Y ×4; neighbours 8 F at 2.21–2.32 Å
Y ×4; neighbours 8 F at 2.19–2.31 Å
F ×4; neighbours 2 Y at 2.22–2.29 Å, 2 K at 2.67–2.75 Å
F ×4; neighbours 2 Li at 1.91–1.98 Å, 1 Y at 2.31 Å, 2 K at 2.78–3.03 Å
F ×4; neighbours 2 Y at 2.23–2.28 Å, 2 K at 2.71–2.75 Å
F ×4; neighbours 1 Li at 1.81 Å, 1 Y at 2.21 Å, 2 K at 2.68–2.69 Å
F ×4; neighbours 1 Li at 1.80 Å, 2 Y at 2.31 Å, 1 K at 2.98 Å
F ×4; neighbours 2 Y at 2.22–2.30 Å, 2 K at 2.64–2.67 Å
F ×4; neighbours 2 Y at 2.21–2.30 Å, 2 K at 2.59–2.77 Å
F ×4; neighbours 2 Li at 1.85–1.94 Å, 1 Y at 2.30 Å, 2 K at 2.87 Å
F ×4; neighbours 1 Li at 1.82 Å, 1 Y at 2.19 Å, 2 K at 2.63 Å
F ×4; neighbours 1 Li at 1.82 Å, 2 Y at 2.29 Å, 1 K at 2.99 Å
Volume 108.1 Å³ per formula unit, formation energy -3.827 eV/atom

### Li2Ga3VO8
Space group P1 (No. 1), 14 atoms in the conventional cell
Cell: a = 5.101 Å, b = 5.418 Å, c = 6.480 Å, α = 89.74 °, β = 89.53 °, γ = 89.47 °
Li ×1; neighbours 4 O at 1.88–2.19 Å
Li ×1; neighbours 4 O at 1.90–2.10 Å
V ×1; neighbours 4 O at 1.71–1.73 Å
Ga ×1; neighbours 4 O at 1.83–1.85 Å
Ga ×1; neighbours 4 O at 1.79–1.93 Å
Ga ×1; neighbours 4 O at 1.77–1.92 Å
O ×1; neighbours 1 V at 1.71 Å, 1 Ga at 1.92 Å, 1 Li at 2.10 Å
O ×1; neighbours 2 Ga at 1.78–1.84 Å, 1 Li at 1.89 Å
O ×1; neighbours 1 V at 1.71 Å, 1 Ga at 1.93 Å, 1 Li at 2.07 Å
O ×1; neighbours 2 Ga at 1.79–1.83 Å, 1 Li at 1.88 Å
O ×1; neighbours 2 Ga at 1.79–1.84 Å, 1 Li at 1.90 Å
O ×1; neighbours 2 Ga at 1.77–1.85 Å, 1 Li at 1.90 Å
O ×1; neighbours 1 V at 1.73 Å, 1 Ga at 1.87 Å, 1 Li at 2.19 Å
O ×1; neighbours 1 V at 1.71 Å, 1 Ga at 1.91 Å, 1 Li at 2.10 Å
Volume 179.1 Å³ per formula unit, formation energy -2.251 eV/atom

### FeSiN2
Space group P2_1/c (No. 14), 16 atoms in the conventional cell
Cell: a = 5.906 Å, b = 6.090 Å, c = 5.222 Å, β = 114.56 °
Fe ×4; neighbours 4 N at 1.99–2.31 Å
Si ×4; neighbours 4 N at 1.74–1.77 Å, 1 Si at 2.49 Å
N ×4; neighbours 2 Si at 1.76 Å, 2 Fe at 1.99–2.08 Å
N ×4; neighbours 2 Si at 1.74 Å, 2 Fe at 2.07–2.31 Å
Volume 42.7 Å³ per formula unit, formation energy -0.497 eV/atom